Mixtures of solids and their lowest-energy products at 0 K (calculated, machine-learned potential)

EuS + Mn: no products of lower energy found
LuI3 + MgI2: no products of lower energy found
Tl2S + SrS: no products of lower energy found
4 GeSe + 8 HgSe = Ge + 2 Hg + 3 Hg2GeSe4   -45 ± 90 kJ/mol
6 TiSe2 + 8 Nd = Nd3Se4 + 5 NdSe + 3 Ti2Se   -2281 ± 100 kJ/mol
Rb2S + Ba = 2 Rb + BaS   -123 ± 13 kJ/mol
Zn3N2 + YN: no products of lower energy found
ReO2 + 4 Na = Re + 2 Na2O   -382 ± 13 kJ/mol

* * *

CeF4 + NbF5: no products of lower energy found
Ce2Te3 + Gd2Te3: no products of lower energy found
ZrI4 + 2 Ca -> Zr + 2 CaI2   −576 ± 13 kJ/mol
3 YbCl3 + Pr -> PrCl3 + 3 YbCl2   −562 ± 20 kJ/mol
PF5 + TlF3: no products of lower energy found
10 As2S3 + 30 Cu -> Cu2S + Cu12As4S13 + 16 CuAsS   −1291 ± 130 kJ/mol
3 PaCl5 + 5 Sc -> 3 Pa + 5 ScCl3   −1190 ± 40 kJ/mol
SrBr2 + Ca: no products of lower energy found